# Relaxed crystal structures (calculated, machine-learned potential, ±0.07 eV per atom)

Cr5InSe8
Space group C2/m (No. 12), 28 atoms in the conventional cell
Cell: a = 18.660 Å, b = 3.613 Å, c = 8.883 Å, β = 104.67 °
Cr ×2 at 0.5000 0.5000 0.5000
Cr ×4 at 0.2041 0.5000 0.8342
Cr ×4 at 0.1575 0.5000 0.4785
In ×2 at 0.0000 0.5000 0.0000
Se ×4 at 0.3316 0.5000 0.0065
Se ×4 at 0.2614 0.5000 0.3434
Se ×4 at 0.4156 0.5000 0.6813
Se ×4 at 0.0739 0.5000 0.6600
Volume 289.6 Å³ per formula unit, formation energy -9.70 eV per formula unit

CdH2SeO5
Space group P2_1/c (No. 14), 36 atoms in the conventional cell
Cell: a = 7.594 Å, b = 7.670 Å, c = 8.119 Å, β = 120.41 °
Cd ×4 at 0.2937 0.7369 0.7411
H ×4 at 0.3013 0.4884 0.4836
H ×4 at 0.0845 0.5705 0.3855
Se ×4 at 0.2374 0.1160 0.4827
O ×4 at 0.3829 0.9910 0.6656
O ×4 at 0.1579 0.0058 0.2836
O ×4 at 0.0419 0.1956 0.4869
O ×4 at 0.3910 0.2744 0.4970
O ×4 at 0.2305 0.6012 0.4595
Volume 102.0 Å³ per formula unit, formation energy -10.11 eV per formula unit

La4PrCo10P10
Space group I4/mmm (No. 139), 50 atoms in the conventional cell
Cell: a = 3.854 Å, c = 52.290 Å
La ×4 at 0.5000 0.5000 0.0974
La ×4 at 0.0000 0.0000 0.1991
Pr ×2 at 0.5000 0.5000 0.5000
Co ×8 at 0.0000 0.5000 0.0468
Co ×8 at 0.5000 0.0000 0.1482
Co ×4 at 0.0000 0.5000 0.2500
P ×4 at 0.5000 0.5000 0.0247
P ×4 at 0.0000 0.0000 0.1265
P ×4 at 0.5000 0.5000 0.2283
P ×4 at 0.0000 0.0000 0.3300
P ×4 at 0.5000 0.5000 0.4314
Volume 388.3 Å³ per formula unit, formation energy -25.60 eV per formula unit

MgCr2S4
Space group I-4 (No. 82), 14 atoms in the conventional cell
Cell: a = 5.508 Å, c = 9.847 Å
Mg ×2 at 0.0000 0.0000 0.5000
Cr ×2 at 0.0000 0.5000 0.7500
Cr ×2 at 0.0000 0.0000 0.0000
S ×8 at 0.2377 0.7662 0.8646
Volume 149.3 Å³ per formula unit, formation energy -5.24 eV per formula unit

MgV2O2F6
Space group C2 (No. 5), 22 atoms in the conventional cell
Cell: a = 13.410 Å, b = 4.582 Å, c = 4.693 Å, β = 105.57 °
Mg ×2 at 0.0000 0.7363 0.5000
V ×4 at 0.6940 0.7269 0.7273
O ×4 at 0.7959 0.0030 0.9969
F ×4 at 0.5851 0.9814 0.7738
F ×4 at 0.7023 0.0274 0.4183
F ×4 at 0.9087 0.0262 0.5682
Volume 138.9 Å³ per formula unit, formation energy -33.58 eV per formula unit

Ba3Mn2RuO9
Space group R3m (No. 160), 45 atoms in the conventional cell
Cell: a = 5.683 Å, c = 21.045 Å
Ba ×3 at 0.0000 0.0000 0.0019
Ba ×3 at 0.6667 0.3333 0.1159
Ba ×3 at 0.0000 0.0000 0.2180
Mn ×3 at 0.3333 0.6667 0.0491
Mn ×3 at 0.3333 0.6667 0.1665
Ru ×3 at 0.3333 0.6667 0.2844
O ×9 at 0.6287 0.8143 0.1086
O ×9 at 0.0280 0.5140 0.2228
O ×9 at 0.4964 0.5036 0.0011
Volume 196.2 Å³ per formula unit, formation energy -35.54 eV per formula unit

BaPdH2N4O9
Space group Pc (No. 7), 68 atoms in the conventional cell
Cell: a = 10.523 Å, b = 7.466 Å, c = 14.018 Å, β = 128.87 °
Ba ×2 at 0.8020 0.3356 0.6801
Ba ×2 at 0.1923 0.1697 0.3154
H ×2 at 0.1309 0.3935 0.9709
H ×2 at 0.8423 0.1645 0.0236
H ×2 at 0.1210 0.1901 0.9678
H ×2 at 0.9671 0.2637 0.0202
Pd ×2 at 0.6272 0.8539 0.7526
Pd ×2 at 0.3688 0.6521 0.2486
N ×2 at 0.8278 0.8375 0.7622
N ×2 at 0.1709 0.6687 0.2422
N ×2 at 0.4867 0.9465 0.5779
N ×2 at 0.5087 0.5576 0.4218
N ×2 at 0.4318 0.8672 0.7470
N ×2 at 0.5635 0.6351 0.2526
N ×2 at 0.7538 0.7794 0.9302
N ×2 at 0.2393 0.7315 0.0710
O ×2 at 0.8945 0.6927 0.7767
O ×2 at 0.0999 0.8122 0.2232
O ×2 at 0.8897 0.9751 0.7568
O ×2 at 0.1149 0.5318 0.2538
O ×2 at 0.5151 0.0985 0.5586
O ×2 at 0.4826 0.4030 0.4399
O ×2 at 0.3649 0.8656 0.4925
O ×2 at 0.6264 0.6413 0.5077
O ×2 at 0.3207 0.7555 0.6886
O ×2 at 0.6763 0.7445 0.3109
O ×2 at 0.4268 0.9833 0.8074
O ×2 at 0.5650 0.5189 0.1904
O ×2 at 0.8079 0.6262 0.9666
O ×2 at 0.1948 0.8873 0.0370
O ×2 at 0.7630 0.8887 0.0008
O ×2 at 0.2189 0.6200 0.9965
O ×2 at 0.0530 0.2954 0.9321
O ×2 at 0.9494 0.2180 0.0757
Volume 214.4 Å³ per formula unit, formation energy -13.55 eV per formula unit

PuN
Space group Fm-3m (No. 225), 8 atoms in the conventional cell
Cell: a = 4.927 Å
Pu ×4 at 0.0000 0.5000 0.0000
N ×4 at 0.5000 0.0000 0.5000
Volume 29.9 Å³ per formula unit, formation energy -3.07 eV per formula unit
Same arrangement of atoms: TbSe, SeS, SnTe, HoSe